## Crystal structures (computed, machine-learned potential, ±0.03 eV/atom)

CN2S2O
Space group P2_12_12_1 (No. 19), 24 atoms in the conventional cell
Cell: a = 4.331 Å, b = 9.309 Å, c = 10.437 Å
C ×4 at 0.7159 0.1638 0.1680; neighbours 1 N at 1.16 Å, 1 S at 1.69 Å
S ×4 at 0.8743 0.3297 0.1795; neighbours 1 N at 1.68 Å, 1 C at 1.69 Å
S ×4 at 0.6601 0.5670 0.0394; neighbours 1 O at 1.46 Å, 1 N at 1.53 Å
N ×4 at 0.6349 0.4078 0.0741; neighbours 2 S at 1.53–1.68 Å
N ×4 at 0.6145 0.0484 0.1629; neighbours 1 C at 1.16 Å
O ×4 at 0.5956 0.3505 0.6017; neighbours 1 S at 1.46 Å
Volume 105.2 Å³ per formula unit, formation energy 0.216 eV/atom

---

CN2S2O
Space group P2_1/c (No. 14), 48 atoms in the conventional cell
Cell: a = 12.989 Å, b = 8.014 Å, c = 8.845 Å, β = 95.76 °
C ×4 at 0.2730 0.4461 0.5737; neighbours 1 O at 1.13 Å
C ×4 at 0.4670 0.7842 0.9899; neighbours 1 O at 1.13 Å
S ×4 at 0.1115 0.3902 0.2299; neighbours 2 N at 1.62 Å
S ×4 at 0.1594 0.4896 0.9536; neighbours 2 N at 1.62 Å
S ×4 at 0.2891 0.5319 0.2085; neighbours 2 N at 1.62 Å
S ×4 at 0.1149 0.7141 0.1480; neighbours 2 N at 1.62 Å
N ×4 at 0.1020 0.3507 0.0491; neighbours 2 S at 1.62 Å
N ×4 at 0.2781 0.4904 0.0285; neighbours 2 S at 1.62 Å
N ×4 at 0.2342 0.7124 0.2222; neighbours 2 S at 1.62 Å
N ×4 at 0.0590 0.5726 0.2429; neighbours 2 S at 1.62 Å
O ×4 at 0.3184 0.3862 0.6750; neighbours 1 C at 1.13 Å
O ×4 at 0.5066 0.6985 0.0788; neighbours 1 C at 1.13 Å
Volume 114.5 Å³ per formula unit, formation energy 0.297 eV/atom

---

C5N2S2O2
Space group P1 (No. 1), 44 atoms in the conventional cell
Cell: a = 6.670 Å, b = 7.489 Å, c = 15.416 Å, α = 90.06 °, β = 90.85 °, γ = 111.43 °
C ×1 at 0.5166 0.6441 0.5854; neighbours 1 N at 1.47 Å, 1 C at 1.49 Å
C ×1 at 0.9381 0.2515 0.1319; neighbours 2 C at 1.43–1.53 Å, 1 N at 1.48 Å
C ×1 at 0.5651 0.3450 0.4407; neighbours 1 N at 1.47 Å, 1 C at 1.50 Å
C ×1 at 0.9095 0.6821 0.9329; neighbours 1 N at 1.47 Å, 1 C at 1.50 Å
C ×1 at 0.6471 0.8444 0.6589; neighbours 1 N at 1.43 Å, 1 C at 1.50 Å
C ×1 at 0.9640 0.0574 0.1296; neighbours 1 N at 1.52 Å, 2 C at 1.53 Å
C ×1 at 0.4108 0.2541 0.3423; neighbours 1 C at 1.48 Å, 1 N at 1.49 Å
C ×1 at 0.0501 0.7578 0.8325; neighbours 1 N at 1.48 Å, 1 C at 1.48 Å
C ×1 at 0.7458 0.7775 0.5846; neighbours 3 C at 1.49–1.50 Å, 1 S at 1.74 Å
C ×1 at 0.7751 0.2227 0.0668; neighbours 2 C at 1.43 Å, 1 S at 1.69 Å
C ×1 at 0.3280 0.2947 0.4257; neighbours 3 C at 1.48–1.50 Å, 1 S at 1.75 Å
C ×1 at 0.1445 0.7296 0.9168; neighbours 3 C at 1.48–1.50 Å, 1 S at 1.75 Å
C ×1 at 0.6195 0.8834 0.5437; neighbours 1 C at 1.49 Å, 1 N at 1.49 Å
C ×1 at 0.8829 0.0985 0.0407; neighbours 2 C at 1.43–1.54 Å, 1 N at 1.49 Å
C ×1 at 0.3567 0.1070 0.4388; neighbours 1 N at 1.45 Å, 1 C at 1.50 Å
C ×1 at 0.1189 0.9190 0.9249; neighbours 1 N at 1.45 Å, 1 C at 1.49 Å
C ×1 at 0.4102 0.5901 0.8528; neighbours 1 N at 1.16 Å, 1 S at 1.70 Å
C ×1 at 0.0467 0.4207 0.3603; neighbours 1 N at 1.16 Å, 1 S at 1.69 Å
C ×1 at 0.5719 0.4281 0.1200; neighbours 1 N at 1.16 Å, 1 S at 1.70 Å
C ×1 at 0.9742 0.5796 0.6273; neighbours 1 N at 1.16 Å, 1 S at 1.70 Å
S ×1 at 0.3408 0.6417 0.9526; neighbours 2 C at 1.70–1.75 Å
S ×1 at 0.1345 0.3849 0.4599; neighbours 2 C at 1.69–1.75 Å
S ×1 at 0.5463 0.2600 0.0419; neighbours 2 C at 1.69 Å
S ×1 at 0.9975 0.7686 0.5625; neighbours 2 C at 1.70–1.74 Å
S ×1 at 0.7651 0.1639 0.8198; neighbours 2 O at 1.44 Å
S ×1 at 0.7007 0.8618 0.3193; neighbours 2 O at 1.44 Å
S ×1 at 0.1532 0.8051 0.1841; neighbours 2 O at 1.44 Å
S ×1 at 0.2862 0.2069 0.6691; neighbours 2 O at 1.43 Å
N ×1 at 0.4502 0.8041 0.6103; neighbours 3 C at 1.43–1.49 Å
N ×1 at 0.0998 0.2229 0.0740; neighbours 3 C at 1.48–1.52 Å
N ×1 at 0.5543 0.1749 0.3903; neighbours 3 C at 1.45–1.49 Å
N ×1 at 0.9138 0.8444 0.8787; neighbours 3 C at 1.45–1.48 Å
N ×1 at 0.4670 0.5490 0.7875; neighbours 1 C at 1.16 Å
N ×1 at 0.9760 0.4520 0.2954; neighbours 1 C at 1.16 Å
N ×1 at 0.5837 0.5486 0.1694; neighbours 1 C at 1.16 Å
N ×1 at 0.9719 0.4464 0.6662; neighbours 1 C at 1.16 Å
O ×1 at 0.9291 0.3123 0.8676; neighbours 1 S at 1.44 Å
O ×1 at 0.5202 0.7187 0.3594; neighbours 1 S at 1.44 Å
O ×1 at 0.1254 0.6989 0.1041; neighbours 1 S at 1.44 Å
O ×1 at 0.4960 0.2017 0.6548; neighbours 1 S at 1.43 Å
O ×1 at 0.5676 0.0677 0.8649; neighbours 1 S at 1.44 Å
O ×1 at 0.9050 0.9153 0.3643; neighbours 1 S at 1.44 Å
O ×1 at 0.3650 0.9440 0.2017; neighbours 1 S at 1.44 Å
O ×1 at 0.1749 0.1185 0.7456; neighbours 1 S at 1.43 Å
Volume 179.2 Å³ per formula unit, formation energy 0.843 eV/atom